Relaxed crystal structures (calculated, machine-learned potential, ±1.2 kcal/mol per atom)

### CaPt2
Space group P6_3/mmc (No. 194), 12 atoms in the conventional cell
Cell: a = 5.366 Å, c = 8.869 Å
Ca ×4; neighbours 12 Pt at 3.15–3.19 Å, 4 Ca at 3.28–3.31 Å
Pt ×2; neighbours 6 Pt at 2.71 Å, 6 Ca at 3.15 Å
Pt ×6; neighbours 6 Pt at 2.65–2.71 Å, 6 Ca at 3.15–3.19 Å
Volume 55.3 Å³ per formula unit, formation energy -54 kcal/mol
Same arrangement of atoms: AgZn2, UOs2, LuTc2, SmMn2

### InNb6Se8
Space group P-6 (No. 174), 15 atoms in the conventional cell
Cell: a = 10.017 Å, c = 3.458 Å
Nb ×3; neighbours 6 Se at 2.58–2.76 Å, 2 Nb at 2.87 Å
Nb ×3; neighbours 6 Se at 2.58–2.78 Å, 2 Nb at 2.87 Å
In ×1; neighbours 9 Se at 3.16–3.56 Å
Se ×1; neighbours 6 Nb at 2.70 Å
Se ×1; neighbours 6 Nb at 2.70 Å
Se ×3; neighbours 4 Nb at 2.58–2.76 Å, 1 In at 3.16 Å
Se ×3; neighbours 4 Nb at 2.58–2.78 Å, 2 In at 3.56 Å
Volume 300.5 Å³ per formula unit, formation energy -338 kcal/mol

### Li5Mn4O8
Space group Cmc2_1 (No. 36), 68 atoms in the conventional cell
Cell: a = 5.683 Å, b = 10.891 Å, c = 9.856 Å
Li ×8; neighbours 5 O at 1.94–2.25 Å
Li ×4; neighbours 5 O at 2.00–2.15 Å
Li ×4; neighbours 6 O at 1.91–2.46 Å
Li ×4; neighbours 4 O at 1.81–1.88 Å
Mn ×4; neighbours 6 O at 2.09–2.36 Å
Mn ×4; neighbours 6 O at 1.92–2.35 Å
Mn ×8; neighbours 6 O at 1.95–2.31 Å
O ×4; neighbours 3 Li at 1.88–2.25 Å, 3 Mn at 1.95–2.36 Å
O ×8; neighbours 3 Li at 1.91–2.00 Å, 3 Mn at 1.93–2.29 Å
O ×8; neighbours 3 Li at 1.81–2.35 Å, 3 Mn at 1.92–2.31 Å
O ×4; neighbours 3 Mn at 1.95–2.33 Å, 3 Li at 2.07–2.17 Å
O ×4; neighbours 3 Mn at 1.95–2.30 Å, 3 Li at 2.01–2.15 Å
O ×4; neighbours 4 Li at 1.85–2.46 Å, 3 Mn at 1.95–2.35 Å
Volume 152.5 Å³ per formula unit, formation energy -827 kcal/mol

### AgMnN
Space group C2/m (No. 12), 24 atoms in the conventional cell
Cell: a = 12.456 Å, b = 3.192 Å, c = 8.686 Å, β = 105.71 °
Mn ×4; neighbours 4 N at 1.73–2.00 Å, 3 Mn at 2.47–2.51 Å
Mn ×4; neighbours 3 N at 1.83–2.01 Å, 2 Mn at 2.51–2.58 Å
Ag ×4; neighbours 1 N at 2.29 Å
Ag ×4; neighbours 2 N at 2.64 Å, 1 Ag at 2.66 Å
N ×4; neighbours 3 Mn at 1.73–2.01 Å, 1 Ag at 2.29 Å
N ×4; neighbours 4 Mn at 1.82–2.00 Å, 2 Ag at 2.64 Å
Volume 41.6 Å³ per formula unit, formation energy 14 kcal/mol

### Ba2TbHfO6
Space group Fm-3m (No. 225), 40 atoms in the conventional cell
Cell: a = 8.449 Å
Ba ×8; neighbours 12 O at 2.99 Å
Tb ×4; neighbours 6 O at 2.14 Å
Hf ×4; neighbours 6 O at 2.08 Å
O ×24; neighbours 1 Hf at 2.08 Å, 1 Tb at 2.14 Å, 4 Ba at 2.99 Å
Volume 150.8 Å³ per formula unit, formation energy -815 kcal/mol
Same arrangement of atoms: Ba2SmPaO6, Sr2LaTaO6, Cs2InGaI6, Eu2TmTaO6

### EuClF
Space group P4/nmm (No. 129), 6 atoms in the conventional cell
Cell: a = 4.081 Å, c = 6.921 Å
Eu ×2; neighbours 4 F at 2.49 Å, 5 Cl at 3.04–3.07 Å
Cl ×2; neighbours 5 Eu at 3.04–3.07 Å
F ×2; neighbours 4 Eu at 2.49 Å
Volume 57.6 Å³ per formula unit, formation energy -248 kcal/mol
Same arrangement of atoms: CaHCl, SrClF, PbBrF

---

Relaxed crystal structures (±0.7 kcal/mol per atom)

### Ba2Co4BrO7
Space group R-3m (No. 166), 84 atoms in the conventional cell
Cell: a = 5.706 Å, c = 46.176 Å
Ba ×6 at 0.3333 0.6667 0.7346; neighbours 9 O at 2.73–2.88 Å, 1 Br at 3.33 Å
Ba ×6 at 0.6667 0.3333 0.5473; neighbours 3 O at 2.54 Å, 4 Br at 3.41–3.43 Å
Co ×9 at 0.8333 0.6667 0.6667; neighbours 6 O at 1.91 Å
Co ×6 at 0.6667 0.3333 0.7294; neighbours 4 O at 1.86–1.93 Å
Co ×6 at 0.0000 0.0000 0.7175; neighbours 6 O at 1.92–1.98 Å
Co ×3 at 0.3333 0.6667 0.6667; neighbours 6 O at 2.08 Å
Br ×6 at 0.3333 0.6667 0.5266; neighbours 5 Ba at 3.33–3.43 Å
O ×18 at 0.8446 0.1554 0.7423; neighbours 2 Co at 1.86–1.92 Å, 3 Ba at 2.54–2.88 Å
O ×6 at 0.0000 0.0000 0.6456; neighbours 4 Co at 1.91–1.93 Å
O ×18 at 0.1528 0.8472 0.6899; neighbours 4 Co at 1.91–2.08 Å, 1 Ba at 2.73 Å
Volume 217.0 Å³ per formula unit, formation energy -595 kcal/mol

---

### Cs2CoCl4
Space group Pnma (No. 62), 28 atoms in the conventional cell
Cell: a = 9.679 Å, b = 7.261 Å, c = 12.760 Å
Cs ×4 at 0.8619 0.7500 0.5972; neighbours 11 Cl at 3.52–4.11 Å
Cs ×4 at 0.5219 0.7500 0.3277; neighbours 9 Cl at 3.42–3.75 Å
Co ×4 at 0.2655 0.7500 0.5779; neighbours 4 Cl at 2.26 Å
Cl ×4 at 0.4980 0.7500 0.6008; neighbours 1 Co at 2.27 Å, 5 Cs at 3.49–4.07 Å
Cl ×4 at 0.1864 0.7500 0.4106; neighbours 1 Co at 2.27 Å, 5 Cs at 3.42–3.94 Å
Cl ×8 at 0.1735 0.4967 0.6529; neighbours 1 Co at 2.26 Å, 5 Cs at 3.43–4.11 Å
Volume 224.2 Å³ per formula unit, formation energy -299 kcal/mol

---

### PdPbP2O7
Space group Pnma (No. 62), 44 atoms in the conventional cell
Cell: a = 13.379 Å, b = 5.943 Å, c = 7.342 Å
P ×4 at 0.1242 0.7500 0.2841; neighbours 4 O at 1.49–1.60 Å
P ×4 at 0.0869 0.2500 0.6739; neighbours 4 O at 1.48–1.61 Å
Pd ×4 at 0.0000 0.5000 0.0000; neighbours 4 O at 2.00–2.02 Å
Pb ×4 at 0.2413 0.7500 0.7391; neighbours 6 O at 2.47–2.63 Å
O ×4 at 0.1599 0.2500 0.5230; neighbours 1 P at 1.48 Å, 1 Pb at 2.47 Å
O ×4 at 0.0254 0.7500 0.4064; neighbours 2 P at 1.60 Å
O ×8 at 0.0935 0.4655 0.7899; neighbours 1 P at 1.54 Å, 1 Pd at 2.00 Å, 1 Pb at 2.63 Å
O ×4 at 0.2129 0.7500 0.4060; neighbours 1 P at 1.49 Å, 1 Pb at 2.48 Å
O ×8 at 0.1199 0.5371 0.1636; neighbours 1 P at 1.54 Å, 1 Pd at 2.02 Å, 1 Pb at 2.58 Å
Volume 145.9 Å³ per formula unit, formation energy -498 kcal/mol

---

### ErSF
Space group P4/nmm (No. 129), 6 atoms in the conventional cell, origin choice 2
Cell: a = 3.728 Å, c = 6.752 Å
Er ×2 at 0.2500 0.2500 0.7712; neighbours 4 F at 2.42 Å, 5 S at 2.77–2.81 Å
S ×2 at 0.7500 0.7500 0.6448; neighbours 5 Er at 2.77–2.81 Å
F ×2 at 0.7500 0.2500 0.0000; neighbours 4 Er at 2.42 Å
Volume 46.9 Å³ per formula unit, formation energy -229 kcal/mol